# Relaxed crystal structures (computed, from a machine-learned potential, ±0.05 eV/atom)

### NdAuGa3
Space group I4mm (No. 107), 10 atoms in the conventional cell
Cell: a = 4.256 Å, c = 10.715 Å
Nd ×2 at 0.0000 0.0000 0.0158
Ga ×4 at 0.0000 0.5000 0.2500
Ga ×2 at 0.5000 0.5000 0.1062
Au ×2 at 0.0000 0.0000 0.3779
Volume 97.0 Å³ per formula unit, formation energy -0.702 eV/atom

---

### PrAu2Ga
Space group Fm-3m (No. 225), 16 atoms in the conventional cell
Cell: a = 6.901 Å
Pr ×4 at 0.0000 0.0000 0.0000
Ga ×4 at 0.5000 0.0000 0.0000
Au ×8 at 0.7500 0.7500 0.7500
Volume 82.2 Å³ per formula unit, formation energy -0.592 eV/atom

---

### PrAuGa3
Space group I4mm (No. 107), 10 atoms in the conventional cell
Cell: a = 4.276 Å, c = 10.689 Å
Pr ×2 at 0.0000 0.0000 0.0156
Ga ×4 at 0.0000 0.5000 0.2504
Ga ×2 at 0.5000 0.5000 0.1065
Au ×2 at 0.0000 0.0000 0.3772
Volume 97.7 Å³ per formula unit, formation energy -0.714 eV/atom

---

### Pr2Au3Ga5
Space group P-4m2 (No. 115), 10 atoms in the conventional cell
Cell: a = 4.280 Å, c = 10.658 Å
Pr ×2 at 0.0000 0.5000 0.7504
Ga ×1 at 0.5000 0.5000 0.5000
Ga ×1 at 0.0000 0.0000 0.5000
Ga ×2 at 0.0000 0.5000 0.1375
Ga ×1 at 0.0000 0.0000 0.0000
Au ×2 at 0.0000 0.5000 0.3684
Au ×1 at 0.5000 0.5000 0.0000
Volume 195.2 Å³ per formula unit, formation energy -0.726 eV/atom

---

### RbAu3Ga2
Space group Pnma (No. 62), 24 atoms in the conventional cell
Cell: a = 13.307 Å, b = 5.540 Å, c = 6.982 Å
Rb ×4 at 0.5724 0.7500 0.0997
Ga ×8 at 0.1536 0.4990 0.8948
Au ×4 at 0.2845 0.7500 0.1085
Au ×4 at 0.2885 0.7500 0.6977
Au ×4 at 0.4934 0.7500 0.5760
Volume 128.7 Å³ per formula unit, formation energy -0.283 eV/atom

---

### Sc2AuGa
Space group Fm-3m (No. 225), 16 atoms in the conventional cell
Cell: a = 6.718 Å
Sc ×8 at 0.7500 0.2500 0.7500
Ga ×4 at 0.0000 0.0000 0.0000
Au ×4 at 0.0000 0.5000 0.0000
Volume 75.8 Å³ per formula unit, formation energy -0.703 eV/atom

---

# Relaxed crystal structures (±0.05 eV per atom)

### SmAuGa3
Space group I4mm (No. 107), 10 atoms in the conventional cell
Cell: a = 4.225 Å, c = 10.770 Å
Sm ×2 at 0.0000 0.0000 0.9848; neighbours 12 Ga at 3.14–3.56 Å, 5 Au at 3.33–3.92 Å, 4 Sm at 4.22 Å
Ga ×4 at 0.5000 0.0000 0.7505; neighbours 2 Au at 2.53 Å, 6 Ga at 2.62–2.99 Å, 4 Sm at 3.29–3.56 Å
Ga ×2 at 0.5000 0.5000 0.8940; neighbours 1 Au at 2.44 Å, 4 Ga at 2.62 Å, 4 Sm at 3.14 Å
Au ×2 at 0.0000 0.0000 0.6205; neighbours 5 Ga at 2.44–2.53 Å, 5 Sm at 3.33–3.92 Å
Volume 96.1 Å³ per formula unit, formation energy -3.39 eV per formula unit

---

### SrAu2Ga2
Space group P4/nmm (No. 129), 10 atoms in the conventional cell, origin choice 2
Cell: a = 4.453 Å, c = 10.466 Å
Sr ×2 at 0.2500 0.2500 0.7499; neighbours 9 Au at 3.39–3.97 Å, 9 Ga at 3.40–3.95 Å, 4 Sr at 4.45 Å
Ga ×2 at 0.2500 0.2500 0.1270; neighbours 5 Au at 2.55–2.59 Å, 5 Sr at 3.40–3.95 Å
Ga ×2 at 0.2500 0.7500 0.5000; neighbours 4 Au at 2.61 Å, 4 Sr at 3.43 Å
Au ×2 at 0.7500 0.7500 0.6297; neighbours 5 Ga at 2.55–2.61 Å, 5 Sr at 3.39–3.97 Å
Au ×2 at 0.7500 0.2500 0.0000; neighbours 4 Ga at 2.59 Å, 4 Au at 3.15 Å, 4 Sr at 3.44 Å
Volume 103.8 Å³ per formula unit, formation energy -2.90 eV per formula unit

---

### SrAu3Ga4
Space group P4/mmm (No. 123), 8 atoms in the conventional cell
Cell: a = 4.319 Å, c = 8.587 Å
Sr ×1 at 0.5000 0.5000 0.5000; neighbours 8 Au at 3.35 Å, 8 Ga at 3.55 Å, 4 Sr at 4.32 Å
Ga ×4 at 0.5000 0.0000 0.1722; neighbours 4 Au at 2.60–2.62 Å, 1 Ga at 2.96 Å, 2 Sr at 3.55 Å
Au ×2 at 0.0000 0.0000 0.3401; neighbours 4 Ga at 2.60 Å, 1 Au at 2.75 Å, 4 Sr at 3.35 Å
Au ×1 at 0.5000 0.5000 0.0000; neighbours 8 Ga at 2.62 Å
Volume 160.2 Å³ per formula unit, formation energy -3.55 eV per formula unit

---

### Sr2Au6Ga3
Space group R-3c (No. 167), 66 atoms in the conventional cell
Cell: a = 8.367 Å, c = 21.802 Å
Sr ×12 at 0.6667 0.3333 0.7436; neighbours 12 Au at 3.22–3.60 Å, 6 Ga at 3.51–3.86 Å, 4 Sr at 3.91–4.84 Å
Ga ×18 at 0.1379 0.4713 0.9167; neighbours 6 Au at 2.57–2.78 Å, 2 Ga at 2.83 Å, 4 Sr at 3.51–3.86 Å
Au ×36 at 0.2940 0.9774 0.6817; neighbours 3 Ga at 2.57–2.78 Å, 4 Au at 2.85–3.00 Å, 4 Sr at 3.22–3.60 Å
Volume 220.3 Å³ per formula unit, formation energy -6.01 eV per formula unit

---

### TbAu2Ga
Space group Fm-3m (No. 225), 16 atoms in the conventional cell
Cell: a = 6.755 Å
Tb ×4 at 0.0000 0.5000 0.0000; neighbours 8 Au at 2.93 Å, 6 Ga at 3.38 Å, 12 Tb at 4.78 Å
Ga ×4 at 0.0000 0.0000 0.0000; neighbours 8 Au at 2.93 Å, 6 Tb at 3.38 Å
Au ×8 at 0.7500 0.7500 0.2500; neighbours 4 Ga at 2.93 Å, 4 Tb at 2.93 Å, 6 Au at 3.38 Å
Volume 77.1 Å³ per formula unit, formation energy -2.54 eV per formula unit

---

### Tb3Au3Ga8
Space group Immm (No. 71), 28 atoms in the conventional cell
Cell: a = 4.268 Å, b = 9.629 Å, c = 12.496 Å
Tb ×2 at 0.5000 0.5000 0.0000; neighbours 12 Ga at 3.19–3.22 Å, 4 Au at 3.53 Å, 4 Tb at 3.83–4.27 Å
Tb ×4 at 0.5000 0.5000 0.6938; neighbours 12 Ga at 3.05–3.60 Å, 4 Au at 3.14–3.23 Å, 4 Tb at 3.83–4.84 Å
Ga ×8 at 0.5000 0.2184 0.8617; neighbours 3 Ga at 2.61–2.64 Å, 3 Au at 2.72–2.75 Å, 4 Tb at 3.08–3.43 Å
Ga ×8 at 0.0000 0.6283 0.1620; neighbours 4 Ga at 2.47–2.64 Å, 1 Au at 2.57 Å, 5 Tb at 3.05–3.60 Å
Au ×2 at 0.0000 0.5000 0.5000; neighbours 4 Ga at 2.72 Å, 4 Au at 2.93 Å, 4 Tb at 3.23 Å
Au ×4 at 0.0000 0.7922 0.0000; neighbours 6 Ga at 2.57–2.75 Å, 2 Au at 2.93 Å, 4 Tb at 3.14–3.53 Å
Volume 256.8 Å³ per formula unit, formation energy -8.91 eV per formula unit